Crystal structure (computed, machine-learned potential, ±0.03 eV per atom)

Cs2SmAuCl6
Space group Fm-3m (No. 225), 40 atoms in the conventional cell
Cell: a = 10.720 Å
Cs ×8 at 0.7500 0.2500 0.7500
Sm ×4 at 0.0000 0.0000 0.5000
Au ×4 at 0.5000 0.5000 0.0000
Cl ×24 at 0.7482 0.0000 0.0000
Volume 308.0 Å³ per formula unit, formation energy -19.79 eV per formula unit